# Crystal structures (calculated, ±5 kJ/mol per atom)

Be2PtCd
Space group Fm-3m (No. 225), 16 atoms in the conventional cell
Cell: a = 5.839 Å
Be ×8 at 0.2500 0.7500 0.7500
Cd ×4 at 0.0000 0.0000 0.5000
Pt ×4 at 0.0000 0.0000 0.0000
Volume 49.8 Å³ per formula unit, formation energy -77 kJ/mol
Same arrangement of atoms: Mg2CeLu, PmHoZn2, Li2TlBi, Be2IrCu

BePt2Cd
Space group P4mm (No. 99), 4 atoms in the conventional cell
Cell: a = 3.978 Å, c = 3.823 Å
Be ×1 at 0.5000 0.5000 0.0945
Cd ×1 at 0.0000 0.0000 0.3044
Pt ×2 at 0.5000 0.0000 0.8006
Volume 60.5 Å³ per formula unit, formation energy -123 kJ/mol

BeZrCd
Space group F-43m (No. 216), 12 atoms in the conventional cell
Cell: a = 6.358 Å
Zr ×4 at 0.2500 0.2500 0.7500
Be ×4 at 0.0000 0.5000 0.0000
Cd ×4 at 0.0000 0.0000 0.0000
Volume 64.3 Å³ per formula unit, formation energy 235 kJ/mol
Same arrangement of atoms: LiZnSb

Be13Ce
Space group Fm-3c (No. 226), 112 atoms in the conventional cell
Cell: a = 10.245 Å
Ce ×8 at 0.2500 0.7500 0.7500
Be ×96 at 0.1138 0.5000 0.8243
Be ×8 at 0.0000 0.5000 0.0000
Volume 134.4 Å³ per formula unit, formation energy -241 kJ/mol
Same arrangement of atoms: Be13Np, Be13La, Be13Nd, RbZn13

BeCeHSiO5
Space group P2_1/c (No. 14), 36 atoms in the conventional cell
Cell: a = 5.754 Å, b = 7.281 Å, c = 10.126 Å, β = 119.30 °
Ce ×4 at 0.9788 0.9841 0.6837
Be ×4 at 0.4357 0.8713 0.0352
Si ×4 at 0.4649 0.2692 0.1911
H ×4 at 0.0658 0.6697 0.5017
O ×4 at 0.5462 0.5904 0.4120
O ×4 at 0.3630 0.2515 0.3176
O ×4 at 0.7254 0.5738 0.9236
O ×4 at 0.7807 0.1818 0.7834
O ×4 at 0.8654 0.3118 0.5675
Volume 92.5 Å³ per formula unit, formation energy -2632 kJ/mol

Be26LaCe
Space group F432 (No. 209), 112 atoms in the conventional cell
Cell: a = 10.311 Å
La ×4 at 0.5000 0.5000 0.5000
Ce ×4 at 0.0000 0.5000 0.5000
Be ×96 at 0.6372 0.2514 0.9255
Be ×8 at 0.7500 0.2500 0.7500
Volume 274.1 Å³ per formula unit, formation energy -441 kJ/mol
Same arrangement of atoms: Be26ThU